## Relaxed crystal structures (computed, machine-learned potential, ±5 kJ/mol per atom)

ZrMn2
Space group P6_3/mmc (No. 194), 12 atoms in the conventional cell
Cell: a = 5.001 Å, c = 8.235 Å
Zr ×4; neighbours 12 Mn at 2.93 Å, 4 Zr at 3.07 Å
Mn ×2; neighbours 6 Mn at 2.53 Å, 6 Zr at 2.93 Å
Mn ×6; neighbours 6 Mn at 2.45–2.55 Å, 6 Zr at 2.94 Å
Volume 44.6 Å³ per formula unit, formation energy −62 kJ/mol

Nd4FeSn8
Space group Pmm2 (No. 25), 13 atoms in the conventional cell
Cell: a = 4.414 Å, b = 4.504 Å, c = 16.696 Å
Nd ×1; neighbours 10 Sn at 3.20–3.49 Å, 1 Fe at 3.51 Å, 6 Nd at 3.94–4.50 Å
Nd ×1; neighbours 10 Sn at 3.20–3.35 Å, 6 Nd at 4.13–4.50 Å
Nd ×1; neighbours 10 Sn at 3.31–3.70 Å, 4 Fe at 3.49 Å, 6 Nd at 4.13–4.50 Å
Nd ×1; neighbours 10 Sn at 3.21–3.46 Å, 6 Nd at 3.94–4.50 Å
Fe ×1; neighbours 5 Sn at 2.50–2.54 Å, 5 Nd at 3.49–3.51 Å
Sn ×1; neighbours 1 Fe at 2.50 Å, 2 Sn at 2.93 Å, 6 Nd at 3.31–3.35 Å
Sn ×1; neighbours 2 Sn at 3.00 Å, 6 Nd at 3.21–3.49 Å
Sn ×1; neighbours 2 Sn at 3.00 Å, 6 Nd at 3.22–3.46 Å
Sn ×1; neighbours 2 Sn at 2.93 Å, 6 Nd at 3.20–3.70 Å
Sn ×1; neighbours 2 Fe at 2.54 Å, 4 Sn at 3.15 Å, 4 Nd at 3.25–3.45 Å
Sn ×1; neighbours 4 Sn at 3.15 Å, 4 Nd at 3.32–3.34 Å
Sn ×1; neighbours 2 Fe at 2.51 Å, 4 Sn at 3.15 Å, 4 Nd at 3.20–3.50 Å
Sn ×1; neighbours 4 Sn at 3.15 Å, 4 Nd at 3.31–3.34 Å
Volume 331.9 Å³ per formula unit, formation energy −855 kJ/mol

Na8MgNi2O8
Space group P1 (No. 1), 19 atoms in the conventional cell
Cell: a = 5.665 Å, b = 5.715 Å, c = 8.757 Å, α = 88.70 °, β = 72.74 °, γ = 70.75 °
Na ×1; neighbours 4 O at 2.28–2.42 Å
Na ×1; neighbours 5 O at 2.31–2.57 Å
Na ×1; neighbours 5 O at 2.29–2.65 Å
Na ×1; neighbours 4 O at 2.25–2.47 Å
Na ×1; neighbours 5 O at 2.19–2.83 Å
Na ×1; neighbours 5 O at 2.27–2.76 Å
Na ×1; neighbours 4 O at 2.34–2.48 Å
Na ×1; neighbours 5 O at 2.20–2.93 Å
Mg ×1; neighbours 4 O at 1.94–2.03 Å
Ni ×1; neighbours 4 O at 1.80–1.95 Å
Ni ×1; neighbours 4 O at 1.83–1.92 Å
O ×1; neighbours 1 Ni at 1.87 Å, 6 Na at 2.34–2.76 Å
O ×1; neighbours 1 Ni at 1.86 Å, 5 Na at 2.20–2.34 Å
O ×1; neighbours 1 Ni at 1.88 Å, 1 Mg at 2.03 Å, 4 Na at 2.31–2.65 Å
O ×1; neighbours 1 Ni at 1.80 Å, 5 Na at 2.19–2.40 Å
O ×1; neighbours 1 Ni at 1.84 Å, 1 Mg at 1.94 Å, 4 Na at 2.44–2.57 Å
O ×1; neighbours 1 Ni at 1.95 Å, 1 Mg at 1.97 Å, 4 Na at 2.39–2.83 Å
O ×1; neighbours 1 Ni at 1.83 Å, 5 Na at 2.26–2.34 Å
O ×1; neighbours 1 Ni at 1.92 Å, 1 Mg at 1.98 Å, 4 Na at 2.31–2.93 Å
Volume 254.7 Å³ per formula unit, formation energy −2785 kJ/mol

Ho2RuCo
Space group Fm-3m (No. 225), 16 atoms in the conventional cell
Cell: a = 6.673 Å
Ho ×8; neighbours 4 Ru at 2.89 Å, 4 Co at 2.89 Å, 18 Ho at 3.34–4.72 Å
Co ×4; neighbours 8 Ho at 2.89 Å, 6 Ru at 3.34 Å
Ru ×4; neighbours 8 Ho at 2.89 Å, 6 Co at 3.34 Å
Volume 74.3 Å³ per formula unit, formation energy −108 kJ/mol

Ho6Fe23
Space group Fm-3m (No. 225), 116 atoms in the conventional cell
Cell: a = 11.961 Å
Ho ×24; neighbours 13 Fe at 2.90–3.50 Å, 4 Ho at 3.51 Å
Fe ×4; neighbours 8 Fe at 2.52 Å, 6 Ho at 3.50 Å
Fe ×24; neighbours 8 Fe at 2.45–2.61 Å, 4 Ho at 3.03 Å
Fe ×32; neighbours 9 Fe at 2.45–2.59 Å, 3 Ho at 2.99 Å
Fe ×32; neighbours 10 Fe at 2.52–2.91 Å, 3 Ho at 2.90 Å
Volume 427.8 Å³ per formula unit, formation energy −122 kJ/mol

SrV3O7
Space group Pmmn (No. 59), 22 atoms in the conventional cell
Cell: a = 5.283 Å, b = 10.502 Å, c = 5.254 Å
Sr ×2; neighbours 8 O at 2.46–2.94 Å
V ×2; neighbours 5 O at 1.63–1.97 Å
V ×4; neighbours 5 O at 1.62–1.96 Å
O ×2; neighbours 1 V at 1.63 Å, 2 Sr at 2.94 Å
O ×4; neighbours 1 V at 1.62 Å, 1 Sr at 2.46 Å
O ×8; neighbours 3 V at 1.96 Å, 1 Sr at 2.55 Å
Volume 145.8 Å³ per formula unit, formation energy −2932 kJ/mol


## Relaxed crystal structures (±1.2 kcal/mol per atom)

### K2Na6Zn4Si14O45
Space group P1 (No. 1), 71 atoms in the conventional cell
Cell: a = 7.046 Å, b = 7.294 Å, c = 19.974 Å, α = 88.86 °, β = 79.92 °, γ = 86.87 °
K: neighbours 7 to 9 O at 2.73–3.50 Å
Na: neighbours 4 to 6 O at 2.26–3.00 Å
Zn: neighbours 4 O at 1.90–2.05 Å
Si: neighbours 4 O at 1.57–1.65 Å
O: neighbours 0 to 2 Si at 1.57–1.65 Å, 0 to 2 Na at 2.26–3.00 Å, 0 to 1 Zn at 1.90–2.05 Å, 0 to 1 K at 2.73–3.50 Å, 0 to 2 O at 1.20–1.27 Å
Volume 1009.2 Å³ per formula unit, formation energy −3869 kcal/mol

### CeCrS2O
Space group C2/m (No. 12), 20 atoms in the conventional cell
Cell: a = 11.428 Å, b = 3.683 Å, c = 7.903 Å, β = 90.12 °
Ce ×4 at 0.7656 0.5000 0.7084; neighbours 3 O at 2.32–2.40 Å, 6 S at 2.95–3.18 Å
Cr ×2 at 0.0000 0.0000 0.5000; neighbours 2 O at 1.96 Å, 4 S at 2.47 Å
Cr ×2 at 0.5000 0.0000 0.0000; neighbours 6 S at 2.42–2.44 Å
S ×4 at 0.5433 0.0000 0.6981; neighbours 3 Cr at 2.44–2.47 Å, 3 Ce at 3.14–3.18 Å
S ×4 at 0.6356 0.5000 0.0304; neighbours 2 Cr at 2.42 Å, 3 Ce at 2.95–2.99 Å
O ×4 at 0.8340 0.0000 0.5599; neighbours 1 Cr at 1.96 Å, 3 Ce at 2.32–2.40 Å
Volume 83.2 Å³ per formula unit, formation energy −259 kcal/mol

### GdZnGe
Space group P6_3/mmc (No. 194), 12 atoms in the conventional cell
Cell: a = 4.212 Å, c = 15.802 Å
Gd ×2 at 0.0000 0.0000 0.7500; neighbours 6 Zn at 2.94 Å, 6 Ge at 3.23 Å, 8 Gd at 3.95–4.21 Å
Gd ×2 at 0.0000 0.0000 0.5000; neighbours 6 Ge at 3.04 Å, 6 Zn at 3.34 Å, 8 Gd at 3.95–4.21 Å
Zn ×4 at 0.6667 0.3333 0.8551; neighbours 3 Ge at 2.48 Å, 6 Gd at 2.94–3.34 Å
Ge ×4 at 0.6667 0.3333 0.1152; neighbours 3 Zn at 2.48 Å, 6 Gd at 3.04–3.23 Å
Volume 60.7 Å³ per formula unit, formation energy −53 kcal/mol
Same arrangement of atoms: NdZnGe, LaZnSn, SmZnGe, ErZnGe

### CoP2O7
Space group C2 (No. 5), 20 atoms in the conventional cell
Cell: a = 6.321 Å, b = 7.574 Å, c = 4.342 Å, β = 103.28 °
Co ×2 at 0.5000 0.5541 0.0000; neighbours 6 O at 1.84–1.88 Å
P ×4 at 0.2955 0.9086 0.5915; neighbours 4 O at 1.49–1.58 Å
O ×2 at 0.5000 0.9969 0.5000; neighbours 2 P at 1.58 Å
O ×4 at 0.1236 0.8805 0.2799; neighbours 1 P at 1.54 Å, 1 Co at 1.84 Å
O ×4 at 0.3526 0.7288 0.7267; neighbours 1 P at 1.49 Å, 1 Co at 1.88 Å
O ×4 at 0.7611 0.0440 0.1796; neighbours 1 P at 1.53 Å, 1 Co at 1.85 Å
Volume 101.2 Å³ per formula unit, formation energy −427 kcal/mol

### Sm3ReO8
Space group P2_1/c (No. 14), 48 atoms in the conventional cell
Cell: a = 7.303 Å, b = 6.050 Å, c = 14.603 Å, β = 111.00 °
Sm ×4 at 0.6054 0.1893 0.6671; neighbours 9 O at 2.27–3.09 Å
Sm ×4 at 0.8400 0.7962 0.0540; neighbours 8 O at 2.22–2.59 Å
Sm ×4 at 0.9015 0.7573 0.2996; neighbours 10 O at 2.33–3.26 Å
Re ×4 at 0.3217 0.7453 0.5898; neighbours 6 O at 1.80–1.96 Å
O ×4 at 0.4760 0.6986 0.0206; neighbours 1 Re at 1.80 Å, 3 Sm at 2.59–3.09 Å
O ×4 at 0.2486 0.4576 0.0951; neighbours 1 Re at 1.88 Å, 3 Sm at 2.50–2.59 Å
O ×4 at 0.1691 0.8488 0.1690; neighbours 1 Re at 1.96 Å, 4 Sm at 2.38–3.23 Å
O ×4 at 0.3761 0.0518 0.0897; neighbours 1 Re at 1.84 Å, 3 Sm at 2.28–3.26 Å
O ×4 at 0.1863 0.9746 0.8268; neighbours 4 Sm at 2.28–2.42 Å
O ×4 at 0.8535 0.9745 0.6590; neighbours 4 Sm at 2.22–2.41 Å
O ×4 at 0.0905 0.6960 0.4812; neighbours 1 Re at 1.88 Å, 3 Sm at 2.42–2.56 Å
O ×4 at 0.5300 0.7978 0.7111; neighbours 1 Re at 1.90 Å, 3 Sm at 2.42–2.58 Å
Volume 150.6 Å³ per formula unit, formation energy −847 kcal/mol

### Li5Mn2Ti3P6O24
Space group P1 (No. 1), 40 atoms in the conventional cell
Cell: a = 8.445 Å, b = 8.540 Å, c = 8.544 Å, α = 61.64 °, β = 62.57 °, γ = 62.15 °
Li ×1 at 0.7637 0.1365 0.3504; neighbours 5 O at 2.09–2.24 Å
Li ×1 at 0.1775 0.8567 0.6824; neighbours 4 O at 1.86–2.18 Å
Li ×1 at 0.6848 0.1539 0.8537; neighbours 4 O at 1.85–2.23 Å
Li ×1 at 0.8591 0.6843 0.1669; neighbours 4 O at 1.82–2.26 Å
Li ×1 at 0.8395 0.8166 0.8257; neighbours 3 O at 1.86–1.88 Å
Ti ×1 at 0.1415 0.1535 0.1454; neighbours 6 O at 1.94–2.10 Å
Ti ×1 at 0.3584 0.3535 0.3563; neighbours 6 O at 1.95–2.06 Å
Ti ×1 at 0.6425 0.6514 0.6512; neighbours 6 O at 1.95–2.16 Å
Mn ×1 at 0.0108 0.0017 0.9919; neighbours 6 O at 2.15–2.26 Å
Mn ×1 at 0.4862 0.5086 0.5013; neighbours 6 O at 2.18–2.30 Å
P ×1 at 0.2561 0.5413 0.9567; neighbours 4 O at 1.50–1.57 Å
P ×1 at 0.5571 0.9642 0.2559; neighbours 4 O at 1.51–1.56 Å
P ×1 at 0.9476 0.2543 0.5414; neighbours 4 O at 1.51–1.56 Å
P ×1 at 0.0532 0.7520 0.4536; neighbours 4 O at 1.50–1.56 Å
P ×1 at 0.4457 0.0478 0.7578; neighbours 4 O at 1.50–1.56 Å
P ×1 at 0.7502 0.4558 0.0558; neighbours 4 O at 1.49–1.56 Å
O ×1 at 0.1019 0.3374 0.4648; neighbours 1 P at 1.51 Å, 1 Ti at 1.97 Å
O ×1 at 0.3525 0.4709 0.0990; neighbours 1 P at 1.50 Å, 1 Ti at 1.95 Å
O ×1 at 0.0421 0.9239 0.2709; neighbours 1 P at 1.56 Å, 1 Ti at 2.10 Å, 1 Li at 2.24 Å, 1 Mn at 2.26 Å
O ×1 at 0.5421 0.0985 0.3359; neighbours 1 P at 1.53 Å, 1 Ti at 2.03 Å, 1 Li at 2.11 Å
O ×1 at 0.0412 0.8026 0.6057; neighbours 1 P at 1.50 Å, 2 Li at 1.86–1.88 Å
O ×1 at 0.2446 0.6003 0.4111; neighbours 1 P at 1.54 Å, 1 Ti at 2.05 Å, 1 Mn at 2.18 Å
O ×1 at 0.2611 0.0601 0.9221; neighbours 1 P at 1.54 Å, 1 Ti at 2.05 Å, 1 Mn at 2.15 Å
O ×1 at 0.4204 0.2426 0.6003; neighbours 1 P at 1.56 Å, 1 Ti at 2.05 Å, 1 Mn at 2.26 Å
O ×1 at 0.1869 0.3916 0.9850; neighbours 1 P at 1.52 Å, 1 Ti at 1.94 Å
O ×1 at 0.6007 0.4202 0.2537; neighbours 1 P at 1.56 Å, 1 Ti at 2.06 Å, 1 Li at 2.12 Å, 1 Mn at 2.22 Å
O ×1 at 0.0969 0.7275 0.9672; neighbours 1 P at 1.54 Å, 2 Li at 2.00–2.06 Å, 1 Mn at 2.19 Å
O ×1 at 0.3803 0.0219 0.2110; neighbours 1 P at 1.51 Å, 1 Ti at 1.99 Å
O ×1 at 0.6135 0.0104 0.8055; neighbours 1 P at 1.50 Å, 2 Li at 1.85–1.87 Å
O ×1 at 0.9015 0.2577 0.0706; neighbours 1 P at 1.56 Å, 1 Ti at 2.07 Å, 1 Li at 2.09 Å, 1 Mn at 2.24 Å
O ×1 at 0.3925 0.5865 0.7521; neighbours 1 P at 1.57 Å, 1 Ti at 2.11 Å, 1 Li at 2.18 Å, 1 Mn at 2.23 Å
O ×1 at 0.8155 0.6030 0.0323; neighbours 1 P at 1.49 Å, 2 Li at 1.82–1.86 Å
O ×1 at 0.5891 0.7583 0.3948; neighbours 1 P at 1.56 Å, 1 Ti at 2.11 Å, 1 Li at 2.26 Å, 1 Mn at 2.30 Å
O ×1 at 0.7363 0.9610 0.0857; neighbours 1 P at 1.54 Å, 2 Li at 1.96–1.99 Å, 1 Mn at 2.22 Å
O ×1 at 0.7458 0.3940 0.5950; neighbours 1 P at 1.56 Å, 1 Ti at 2.16 Å, 1 Li at 2.23 Å, 1 Mn at 2.30 Å
O ×1 at 0.9538 0.1977 0.3926; neighbours 1 P at 1.53 Å, 1 Ti at 2.06 Å, 1 Li at 2.12 Å
O ×1 at 0.4698 0.8939 0.6963; neighbours 1 P at 1.53 Å, 1 Ti at 2.00 Å
O ×1 at 0.9673 0.0890 0.7239; neighbours 1 P at 1.54 Å, 2 Li at 2.00–2.03 Å, 1 Mn at 2.20 Å
O ×1 at 0.6837 0.5048 0.8963; neighbours 1 P at 1.51 Å, 1 Ti at 1.96 Å
O ×1 at 0.8868 0.6908 0.5050; neighbours 1 P at 1.53 Å, 1 Ti at 1.95 Å
Volume 456.3 Å³ per formula unit, formation energy −2473 kcal/mol